Crystal structures (calculated, from a machine-learned potential, ±1.2 kcal/mol per atom)

### TaFeGe
Space group Pnma (No. 62), 12 atoms in the conventional cell
Cell: a = 6.220 Å, b = 3.813 Å, c = 7.114 Å
Ta ×4 at 0.0185 0.7500 0.1894; neighbours 6 Ge at 2.67–3.41 Å, 6 Fe at 2.77–2.96 Å, 6 Ta at 3.23–3.81 Å
Fe ×4 at 0.1474 0.7500 0.5625; neighbours 4 Ge at 2.35–2.40 Å, 6 Ta at 2.77–2.96 Å, 2 Fe at 2.79 Å
Ge ×4 at 0.7704 0.7500 0.6174; neighbours 4 Fe at 2.35–2.40 Å, 6 Ta at 2.67–3.41 Å
Volume 42.2 Å³ per formula unit, formation energy -26 kcal/mol

### TbFe2Ge2
Space group I4/mmm (No. 139), 10 atoms in the conventional cell
Cell: a = 3.920 Å, c = 10.726 Å
Tb ×2 at 0.5000 0.5000 0.5000; neighbours 8 Ge at 3.04 Å, 8 Fe at 3.32 Å, 4 Tb at 3.92 Å
Fe ×4 at 0.5000 0.0000 0.7500; neighbours 4 Ge at 2.43 Å, 4 Fe at 2.77 Å, 4 Tb at 3.32 Å
Ge ×4 at 0.0000 0.0000 0.6162; neighbours 4 Fe at 2.43 Å, 1 Ge at 2.49 Å, 4 Tb at 3.04 Å
Volume 82.4 Å³ per formula unit, formation energy -60 kcal/mol